Relaxed crystal structures (computed, machine-learned potential, ±0.03 eV/atom)

CsAgFeF6
Space group Pnma (No. 62), 36 atoms in the conventional cell
Cell: a = 7.223 Å, b = 7.544 Å, c = 10.466 Å
Cs ×4 at 0.4794 0.2500 0.8762; neighbours 13 F at 3.03–3.87 Å
Fe ×4 at 0.0000 0.0000 0.0000; neighbours 6 F at 1.90–1.95 Å
Ag ×4 at 0.3094 0.2500 0.2451; neighbours 6 F at 2.04–2.32 Å
F ×4 at 0.0632 0.2500 0.3396; neighbours 2 Ag at 2.04 Å, 3 Cs at 3.03–3.80 Å
F ×4 at 0.4307 0.2500 0.5081; neighbours 2 Fe at 1.95 Å, 2 Cs at 3.48–3.87 Å
F ×8 at 0.1224 0.0136 0.8377; neighbours 1 Fe at 1.92 Å, 1 Ag at 2.27 Å, 2 Cs at 3.04–3.16 Å
F ×8 at 0.2266 0.0558 0.0831; neighbours 1 Fe at 1.90 Å, 1 Ag at 2.32 Å, 2 Cs at 3.16–3.19 Å
Volume 142.6 Å³ per formula unit, formation energy -2.264 eV/atom

---

Ca6La2Mn7CrO24
Space group P-1 (No. 2), 40 atoms in the conventional cell
Cell: a = 7.508 Å, b = 7.527 Å, c = 7.533 Å, α = 89.95 °, β = 89.96 °, γ = 89.98 °
Ca ×2 at 0.2585 0.7504 0.7566; neighbours 12 O at 2.34–3.13 Å
Ca ×2 at 0.7706 0.2495 0.7494; neighbours 12 O at 2.32–3.04 Å
Ca ×2 at 0.7380 0.7517 0.2496; neighbours 12 O at 2.34–3.03 Å
La ×2 at 0.2446 0.2486 0.2494; neighbours 12 O at 2.51–2.82 Å
Mn ×1 at 0.5000 0.5000 0.5000; neighbours 6 O at 1.90 Å
Mn ×1 at 0.5000 0.0000 0.5000; neighbours 6 O at 1.90 Å
Mn ×1 at 0.5000 0.5000 0.0000; neighbours 6 O at 1.90 Å
Mn ×1 at 0.5000 0.0000 0.0000; neighbours 6 O at 1.87–1.91 Å
Mn ×1 at 0.0000 0.5000 0.0000; neighbours 6 O at 1.88–1.93 Å
Mn ×1 at 0.0000 0.5000 0.5000; neighbours 6 O at 1.90 Å
Mn ×1 at 0.0000 0.0000 0.5000; neighbours 6 O at 1.88–1.93 Å
Cr ×1 at 0.0000 0.0000 0.0000; neighbours 6 O at 1.95 Å
O ×2 at 0.5342 0.7501 0.4943; neighbours 2 Mn at 1.90 Å, 3 Ca at 2.39–2.93 Å, 1 La at 2.55 Å
O ×2 at 0.4654 0.5128 0.7501; neighbours 2 Mn at 1.90 Å, 3 Ca at 2.37–3.03 Å, 1 La at 2.82 Å
O ×2 at 0.4626 0.9868 0.7495; neighbours 2 Mn at 1.90 Å, 3 Ca at 2.35–3.04 Å, 1 La at 2.82 Å
O ×2 at 0.2503 0.5319 0.0350; neighbours 2 Mn at 1.91 Å, 3 Ca at 2.32–3.03 Å, 1 La at 2.67 Å
O ×2 at 0.2554 0.9705 0.0368; neighbours 1 Mn at 1.87 Å, 1 Cr at 1.95 Å, 3 Ca at 2.32–3.00 Å, 1 La at 2.64 Å
O ×2 at 0.5379 0.7494 0.0044; neighbours 2 Mn at 1.90 Å, 3 Ca at 2.38–2.97 Å, 1 La at 2.51 Å
O ×2 at 0.9630 0.7442 0.0352; neighbours 1 Mn at 1.88 Å, 1 Cr at 1.96 Å, 3 Ca at 2.34–3.05 Å, 1 La at 2.65 Å
O ×2 at 0.9734 0.0426 0.2558; neighbours 1 Mn at 1.88 Å, 1 Cr at 1.96 Å, 3 Ca at 2.34–2.92 Å, 1 La at 2.56 Å
O ×2 at 0.9750 0.4559 0.2507; neighbours 2 Mn at 1.92 Å, 3 Ca at 2.34–2.93 Å, 1 La at 2.55 Å
O ×2 at 0.7504 0.4734 0.5361; neighbours 2 Mn at 1.90 Å, 3 Ca at 2.33–3.01 Å, 1 La at 2.64 Å
O ×2 at 0.7496 0.0256 0.5387; neighbours 2 Mn at 1.91 Å, 3 Ca at 2.32–3.00 Å, 1 La at 2.61 Å
O ×2 at 0.9657 0.7494 0.4613; neighbours 2 Mn at 1.92 Å, 3 Ca at 2.34–3.13 Å, 1 La at 2.69 Å
Volume 425.7 Å³ per formula unit, formation energy -2.688 eV/atom

---

LiMnP4O12
Space group C2/c (No. 15), 72 atoms in the conventional cell
Cell: a = 12.130 Å, b = 8.069 Å, c = 9.653 Å, β = 119.71 °
Li ×4 at 0.7500 0.7500 0.0000; neighbours 6 O at 1.88–2.28 Å
Mn ×4 at 0.0000 0.5527 0.2500; neighbours 6 O at 1.91–2.13 Å
P ×8 at 0.5049 0.2586 0.9734; neighbours 4 O at 1.48–1.57 Å
P ×8 at 0.6995 0.4942 0.1986; neighbours 4 O at 1.45–1.61 Å
O ×8 at 0.9629 0.7270 0.0938; neighbours 1 P at 1.50 Å, 1 Mn at 1.94 Å, 1 Li at 2.28 Å
O ×8 at 0.2737 0.5906 0.6552; neighbours 1 P at 1.45 Å, 1 Li at 1.88 Å
O ×8 at 0.1966 0.5679 0.3206; neighbours 1 P at 1.49 Å, 1 Li at 2.11 Å, 1 Mn at 2.13 Å
O ×8 at 0.4002 0.3596 0.8298; neighbours 2 P at 1.57–1.61 Å
O ×8 at 0.6216 0.3797 0.0432; neighbours 2 P at 1.57–1.61 Å
O ×8 at 0.5387 0.1123 0.9089; neighbours 1 P at 1.48 Å, 1 Mn at 1.91 Å
Volume 205.2 Å³ per formula unit, formation energy -2.418 eV/atom

---

CoSiN5ClF6
Space group P1 (No. 1), 28 atoms in the conventional cell
Cell: a = 5.577 Å, b = 6.888 Å, c = 12.969 Å, α = 80.04 °, β = 85.06 °, γ = 67.29 °
Co ×1 at 0.1165 0.9083 0.1787; neighbours 4 F at 2.01–2.19 Å, 1 N at 2.27 Å, 1 Cl at 2.32 Å
Co ×1 at 0.0179 0.0728 0.8849; neighbours 3 F at 1.97–2.07 Å, 2 Cl at 2.08–2.34 Å, 1 N at 2.20 Å
Si ×1 at 0.7355 0.7832 0.2740; neighbours 6 F at 1.62–1.76 Å
Si ×1 at 0.2589 0.2176 0.7184; neighbours 6 F at 1.61–1.81 Å
N ×1 at 0.6123 0.5702 0.5818; neighbours 2 N at 1.11–1.30 Å
N ×1 at 0.3979 0.3564 0.4237; neighbours 2 N at 1.11–1.30 Å
N ×1 at 0.6419 0.6730 0.6327; neighbours 1 N at 1.11 Å
N ×1 at 0.4009 0.5029 0.4736; neighbours 2 N at 1.30–1.34 Å
N ×1 at 0.3512 0.2570 0.3758; neighbours 1 N at 1.11 Å
N ×1 at 0.6194 0.4247 0.5283; neighbours 2 N at 1.30–1.34 Å
N ×1 at 0.8904 0.8175 0.8633; neighbours 1 N at 1.10 Å, 1 Co at 2.20 Å
N ×1 at 0.0845 0.2498 0.1281; neighbours 1 N at 1.10 Å, 1 Co at 2.27 Å
N ×1 at 0.1166 0.3976 0.1004; neighbours 1 N at 1.10 Å
N ×1 at 0.8329 0.6855 0.8560; neighbours 1 N at 1.10 Å
Cl ×1 at 0.2958 0.8348 0.0147; neighbours 2 Co at 2.32 Å
Cl ×1 at 0.6885 0.2439 0.9678; neighbours 1 Co at 2.08 Å
F ×1 at 0.7983 0.8208 0.1428; neighbours 1 Si at 1.70 Å, 1 Co at 2.19 Å
F ×1 at 0.2434 0.2367 0.8561; neighbours 1 Si at 1.81 Å, 1 Co at 1.97 Å
F ×1 at 0.6934 0.7753 0.3998; neighbours 1 Si at 1.62 Å
F ×1 at 0.2378 0.1776 0.6003; neighbours 1 Si at 1.62 Å
F ×1 at 0.7881 0.0216 0.2668; neighbours 1 Si at 1.76 Å, 1 Co at 2.03 Å
F ×1 at 0.9305 0.2751 0.7432; neighbours 1 Si at 1.73 Å, 1 Co at 2.07 Å
F ×1 at 0.2711 0.9555 0.7735; neighbours 1 Si at 1.80 Å, 1 Co at 1.98 Å
F ×1 at 0.0730 0.6647 0.2834; neighbours 1 Si at 1.74 Å, 1 Co at 2.05 Å
F ×1 at 0.4115 0.9234 0.2518; neighbours 1 Si at 1.71 Å, 1 Co at 2.01 Å
F ×1 at 0.2124 0.4686 0.6883; neighbours 1 Si at 1.63 Å
F ×1 at 0.5717 0.1283 0.7199; neighbours 1 Si at 1.61 Å
F ×1 at 0.7075 0.5575 0.2717; neighbours 1 Si at 1.63 Å
Volume 226.3 Å³ per formula unit, formation energy -1.383 eV/atom

---

Mg2V3O8
Space group P6_3 (No. 173), 26 atoms in the conventional cell
Cell: a = 5.792 Å, c = 9.411 Å
Mg ×2 at 0.6667 0.3333 0.0152; neighbours 6 O at 2.07–2.09 Å
Mg ×2 at 0.6667 0.3333 0.4292; neighbours 4 O at 1.94–1.97 Å
V ×6 at 0.1846 0.3233 0.2453; neighbours 6 O at 1.74–2.06 Å, 2 V at 2.82 Å
O ×2 at 0.0000 0.0000 0.3569; neighbours 3 V at 1.94 Å
O ×2 at 0.3333 0.6667 0.1381; neighbours 1 Mg at 1.97 Å, 3 V at 2.00 Å
O ×6 at 0.8236 0.1488 0.1419; neighbours 2 V at 1.74–2.06 Å, 1 Mg at 2.09 Å
O ×6 at 0.5061 0.4733 0.8642; neighbours 2 V at 1.93–2.02 Å, 2 Mg at 1.94–2.07 Å
Volume 136.7 Å³ per formula unit, formation energy -2.688 eV/atom

---

CdNb6O16
Space group P1 (No. 1), 92 atoms in the conventional cell
Cell: a = 7.935 Å, b = 8.910 Å, c = 16.704 Å, α = 90.15 °, β = 90.36 °, γ = 90.06 °
Nb: neighbours 6 to 7 O at 1.76–2.27 Å
Cd: neighbours 6 to 7 O at 2.24–2.58 Å
O: neighbours 2 to 3 Nb at 1.76–2.27 Å, 0 to 1 Cd at 2.24–2.58 Å
Volume 295.2 Å³ per formula unit, formation energy -2.698 eV/atom

---

Na5Sm4Si4O16F
Space group I-4 (No. 82), 60 atoms in the conventional cell
Cell: a = 11.741 Å, c = 5.432 Å
Na ×8 at 0.6053 0.9113 0.0138; neighbours 7 O at 2.39–2.94 Å
Na ×2 at 0.0000 0.0000 0.5000; neighbours 8 O at 2.55–2.90 Å, 2 F at 2.72 Å
Sm ×8 at 0.1837 0.8838 0.0235; neighbours 7 O at 2.30–2.54 Å, 1 F at 2.55 Å
Si ×8 at 0.3975 0.7475 0.9894; neighbours 4 O at 1.62–1.64 Å
O ×8 at 0.3928 0.8850 0.0253; neighbours 1 Si at 1.63 Å, 4 Na at 2.39–2.94 Å, 1 Sm at 2.46 Å
O ×8 at 0.4521 0.6840 0.2264; neighbours 1 Si at 1.62 Å, 2 Sm at 2.36–2.40 Å, 2 Na at 2.55–2.89 Å
O ×8 at 0.4650 0.7125 0.7394; neighbours 1 Si at 1.62 Å, 2 Sm at 2.30–2.39 Å, 2 Na at 2.62–2.90 Å
O ×8 at 0.7671 0.2032 0.4387; neighbours 1 Si at 1.64 Å, 2 Sm at 2.38–2.54 Å, 1 Na at 2.40 Å
F ×2 at 0.0000 0.0000 0.0000; neighbours 4 Sm at 2.55 Å, 2 Na at 2.72 Å
Volume 374.4 Å³ per formula unit, formation energy -3.254 eV/atom

---

Na6Mn7Fe6P12O48
Space group P1 (No. 1), 79 atoms in the conventional cell
Cell: a = 6.464 Å, b = 8.665 Å, c = 16.640 Å, α = 80.48 °, β = 84.69 °, γ = 73.18 °
Na: neighbours 7 to 8 O at 2.29–2.99 Å
Mn: neighbours 6 O at 2.08–2.37 Å
Fe: neighbours 6 O at 1.92–2.26 Å
P: neighbours 4 O at 1.51–1.57 Å
O: neighbours 1 P at 1.51–1.57 Å, 0 to 2 Fe at 1.92–2.26 Å, 0 to 2 Mn at 2.08–2.37 Å, 0 to 2 Na at 2.29–2.99 Å
Volume 878.8 Å³ per formula unit, formation energy -2.421 eV/atom